Si3N4 with nitrides of the alkaline earth metals (computed, machine-learned potential, ±10 kcal/mol)

element: Mg, Ca, Sr
reaction: 5 Mg3N2 + 2 Si3N4 = 3 Mg5Si2N6, 5 Ca3N2 + 2 Si3N4 = 3 Ca5Si2N6, 5 Sr3N2 + 2 Si3N4 = 3 Sr5Si2N6
reaction energy per formula unit formed (kcal/mol): -23, -82, -93

* * *

CaS with sulfides of the lanthanides (±4 kcal/mol)

element  reaction               reaction energy per formula unit formed (kcal/mol)
La       La2S3 + CaS = CaLa2S4  1
Ce       Ce2S3 + CaS = CaCe2S4  2
Pr       Pr2S3 + CaS = CaPr2S4  2
Nd       Nd2S3 + CaS = CaNd2S4  2
Sm       Sm2S3 + CaS = CaSm2S4  2
Gd       Gd2S3 + CaS = CaGd2S4  3
Tb       Tb2S3 + CaS = CaTb2S4  3
Dy       Dy2S3 + CaS = CaDy2S4  3
Ho       Ho2S3 + CaS = CaHo2S4  0
Er       Er2S3 + CaS = CaEr2S4  -2
Tm       Tm2S3 + CaS = CaTm2S4  -3
Lu       Lu2S3 + CaS = CaLu2S4  -4